## Relaxed crystal structures (calculated, from a machine-learned potential, ±0.05 eV per atom)

### Sr2CrN2
Space group C2/c (No. 15), 40 atoms in the conventional cell
Cell: a = 5.484 Å, b = 11.377 Å, c = 12.163 Å, β = 97.47 °
Sr ×8 at 0.7775 0.8086 0.1379
Sr ×8 at 0.7828 0.1072 0.0767
Cr ×8 at 0.6686 0.9822 0.3318
N ×8 at 0.7359 0.8352 0.3634
N ×8 at 0.7251 0.0954 0.4282
Volume 94.0 Å³ per formula unit, formation energy -3.18 eV per formula unit

### NaTi5O10
Space group P-1 (No. 2), 64 atoms in the conventional cell
Cell: a = 8.363 Å, b = 9.428 Å, c = 10.008 Å, α = 82.24 °, β = 67.61 °, γ = 84.92 °
Na ×2 at 0.8024 0.7970 0.8029
Na ×2 at 0.6039 0.6010 0.5968
Ti ×2 at 0.1628 0.9610 0.6610
Ti ×2 at 0.0636 0.6687 0.9540
Ti ×2 at 0.2643 0.8673 0.1506
Ti ×2 at 0.3344 0.7360 0.4479
Ti ×2 at 0.5373 0.9352 0.6478
Ti ×2 at 0.1313 0.5362 0.2489
Ti ×2 at 0.4339 0.6397 0.9440
Ti ×2 at 0.0332 0.2401 0.5425
Ti ×2 at 0.2372 0.4421 0.7435
Ti ×2 at 0.3623 0.1585 0.8565
O ×2 at 0.0774 0.8150 0.8262
O ×2 at 0.0385 0.9149 0.2888
O ×2 at 0.1055 0.8298 0.5445
O ×2 at 0.2966 0.5721 0.8569
O ×2 at 0.0908 0.3687 0.6505
O ×2 at 0.4083 0.8811 0.5354
O ×2 at 0.0075 0.4793 0.1347
O ×2 at 0.2105 0.6757 0.3349
O ×2 at 0.1696 0.2824 0.9182
O ×2 at 0.3871 0.9199 0.2690
O ×2 at 0.1906 0.7190 0.0700
O ×2 at 0.7140 0.9768 0.9697
O ×2 at 0.5268 0.7810 0.7735
O ×2 at 0.1257 0.3794 0.3692
O ×2 at 0.3290 0.5821 0.5696
O ×2 at 0.6864 0.9667 0.2523
O ×2 at 0.4903 0.7662 0.0571
O ×2 at 0.7645 0.8769 0.5155
O ×2 at 0.3659 0.4813 0.1139
O ×2 at 0.5642 0.6856 0.3133
Volume 180.6 Å³ per formula unit, formation energy -50.63 eV per formula unit

### Li7Co3Mn2O12
Space group P1 (No. 1), 24 atoms in the conventional cell
Cell: a = 2.820 Å, b = 5.096 Å, c = 14.133 Å, α = 88.15 °, β = 89.94 °, γ = 89.96 °
Li ×1 at 0.5016 0.4846 0.9907
Li ×1 at 0.0020 0.3215 0.8250
Li ×1 at 0.4875 0.1708 0.6605
Li ×1 at 0.0000 0.0019 0.4952
Li ×1 at 1.0000 0.6547 0.1706
Li ×1 at 0.4991 0.8732 0.3459
Li ×1 at 0.5017 0.5115 0.5084
Mn ×1 at 0.0013 0.9815 0.9943
Mn ×1 at 0.5003 0.1688 0.1675
Co ×1 at 0.5024 0.8120 0.8308
Co ×1 at 0.0071 0.6680 0.6653
Co ×1 at 0.9991 0.3841 0.3522
O ×1 at 0.5011 0.8627 0.0786
O ×1 at 0.0026 0.6526 0.9071
O ×1 at 0.5079 0.5325 0.7473
O ×1 at 0.9911 0.3788 0.5985
O ×1 at 0.0001 0.0040 0.2346
O ×1 at 0.4989 0.1850 0.4162
O ×1 at 0.5014 0.1183 0.9141
O ×1 at 0.0029 0.9574 0.7556
O ×1 at 0.4930 0.8257 0.5969
O ×1 at 0.9990 0.6798 0.4116
O ×1 at 0.0004 0.3197 0.0890
O ×1 at 0.4996 0.4509 0.2440
Volume 203.0 Å³ per formula unit, formation energy -44.60 eV per formula unit

### SrCaGdNbO6
Space group F-43m (No. 216), 40 atoms in the conventional cell
Cell: a = 8.343 Å
Sr ×4 at 0.0000 0.0000 0.0000
Ca ×4 at 0.5000 0.0000 0.0000
Gd ×4 at 0.7500 0.7500 0.7500
Nb ×4 at 0.2500 0.7500 0.7500
O ×24 at 0.0145 0.2500 0.2500
Volume 145.2 Å³ per formula unit, formation energy -32.11 eV per formula unit

### NaAlMo2O8
Space group C2/c (No. 15), 48 atoms in the conventional cell
Cell: a = 9.623 Å, b = 5.216 Å, c = 13.267 Å, β = 90.61 °
Na ×4 at 0.0000 0.9275 0.2500
Al ×4 at 0.5000 0.5000 0.5000
Mo ×8 at 0.6747 0.9647 0.1183
O ×8 at 0.6709 0.0826 0.2391
O ×8 at 0.5969 0.1987 0.0411
O ×8 at 0.6502 0.4073 0.4190
O ×8 at 0.9258 0.1752 0.3874
Volume 166.5 Å³ per formula unit, formation energy -28.15 eV per formula unit

### Fe3PtN
Space group Pm-3m (No. 221), 5 atoms in the conventional cell
Cell: a = 3.844 Å
Fe ×3 at 0.5000 0.0000 0.0000
Pt ×1 at 0.5000 0.5000 0.5000
N ×1 at 0.0000 0.0000 0.0000
Volume 56.8 Å³ per formula unit, formation energy -0.92 eV per formula unit